# Crystal structures (computed, ±5 kJ/mol per atom)

### Zr2TcTl
Space group P4/mmm (No. 123), 4 atoms in the conventional cell
Cell: a = 4.718 Å, c = 3.537 Å
Zr ×2 at 0.0000 0.5000 0.0000; neighbours 4 Tc at 2.95 Å, 4 Tl at 2.95 Å, 6 Zr at 3.34–3.54 Å
Tl ×1 at 0.0000 0.0000 0.5000; neighbours 8 Zr at 2.95 Å, 4 Tc at 3.34 Å, 2 Tl at 3.54 Å
Tc ×1 at 0.5000 0.5000 0.5000; neighbours 8 Zr at 2.95 Å, 4 Tl at 3.34 Å, 2 Tc at 3.54 Å
Volume 78.7 Å³ per formula unit, formation energy -87 kJ/mol
Same arrangement of atoms: Nb2VRu, Ta2VIr, Nb2MoFe, ScTiCo2

---

### Zr3As4O20
Space group P-1 (No. 2), 27 atoms in the conventional cell
Cell: a = 5.530 Å, b = 8.800 Å, c = 9.372 Å, α = 111.82 °, β = 90.47 °, γ = 90.32 °
Zr ×1 at 0.0000 0.0000 0.0000; neighbours 6 O at 1.99–2.40 Å
Zr ×2 at 0.7260 0.2755 0.5777; neighbours 6 O at 2.05–2.09 Å
As ×2 at 0.2410 0.1354 0.7089; neighbours 4 O at 1.66–1.69 Å
As ×2 at 0.7923 0.6900 0.6556; neighbours 4 O at 1.66–1.69 Å
O ×2 at 0.1840 0.0809 0.8608; neighbours 1 As at 1.69 Å, 1 Zr at 1.99 Å
O ×2 at 0.5112 0.2272 0.7389; neighbours 1 As at 1.67 Å, 1 Zr at 2.09 Å
O ×2 at 0.2368 0.9687 0.5500; neighbours 1 As at 1.66 Å, 1 Zr at 2.05 Å
O ×2 at 0.0241 0.2655 0.7071; neighbours 1 As at 1.67 Å, 1 Zr at 2.06 Å
O ×2 at 0.4091 0.2728 0.4589; neighbours 1 As at 1.66 Å, 1 Zr at 2.06 Å
O ×2 at 0.7124 0.5270 0.6948; neighbours 1 As at 1.67 Å, 1 Zr at 2.07 Å
O ×2 at 0.7987 0.8503 0.8262; neighbours 1 As at 1.69 Å, 1 Zr at 2.00 Å
O ×2 at 0.0718 0.6745 0.5872; neighbours 1 As at 1.66 Å, 1 Zr at 2.09 Å
O ×2 at 0.2854 0.7828 0.9544; neighbours 1 O at 1.20 Å, 1 Zr at 2.40 Å
O ×2 at 0.7450 0.3597 0.0671; neighbours 1 O at 1.20 Å
Volume 423.3 Å³ per formula unit, formation energy -5093 kJ/mol

* * *

# Crystal structure (±3 kJ/mol per atom)

### SrLaTa2N3O3
Space group P1 (No. 1), 20 atoms in the conventional cell
Cell: a = 5.598 Å, b = 5.601 Å, c = 8.341 Å, α = 89.95 °, β = 89.97 °, γ = 89.24 °
Sr ×1 at 0.0038 0.0099 0.7549; neighbours 6 O at 2.51–3.33 Å, 6 N at 2.62–2.90 Å
Sr ×1 at 0.5001 0.4946 0.2559; neighbours 6 O at 2.49–3.27 Å, 6 N at 2.69–3.12 Å
La ×1 at 0.5024 0.5181 0.7568; neighbours 6 O at 2.46–3.39 Å, 6 N at 2.58–3.22 Å
La ×1 at 0.0047 0.9907 0.2563; neighbours 6 O at 2.44–3.37 Å, 6 N at 2.59–3.02 Å
Ta ×1 at 0.9935 0.4907 0.0146; neighbours 3 N at 1.91–2.27 Å, 3 O at 2.02–2.09 Å
Ta ×1 at 0.0059 0.5114 0.5146; neighbours 3 N at 1.92–2.27 Å, 3 O at 2.01–2.13 Å
Ta ×1 at 0.4956 0.9968 0.5142; neighbours 3 N at 1.92–2.27 Å, 3 O at 2.01–2.09 Å
Ta ×1 at 0.5082 0.0087 0.0139; neighbours 3 N at 1.93–2.26 Å, 3 O at 2.02–2.13 Å
N ×1 at 0.9625 0.5006 0.7432; neighbours 2 Ta at 1.92–2.27 Å, 2 La at 2.58–3.03 Å, 2 Sr at 2.76–2.87 Å
N ×1 at 0.7995 0.1965 0.0091; neighbours 2 Ta at 1.95–1.99 Å, 2 Sr at 2.62–3.12 Å, 2 La at 2.62–3.22 Å
N ×1 at 0.5218 0.9885 0.7435; neighbours 2 Ta at 1.92–2.26 Å, 2 La at 2.64–2.97 Å, 2 Sr at 2.70–2.90 Å
N ×1 at 0.4657 0.0086 0.2432; neighbours 2 Ta at 1.93–2.27 Å, 2 La at 2.59–3.02 Å, 2 Sr at 2.73–2.88 Å
N ×1 at 0.2072 0.7942 0.5036; neighbours 2 Ta at 1.96–1.99 Å, 2 La at 2.59–3.08 Å, 2 Sr at 2.67–3.12 Å
N ×1 at 0.0207 0.4982 0.2433; neighbours 2 Ta at 1.91–2.27 Å, 2 Sr at 2.69–2.92 Å, 2 La at 2.76–2.85 Å
O ×1 at 0.8044 0.1959 0.4773; neighbours 2 Ta at 2.09–2.13 Å, 2 La at 2.44–3.39 Å, 2 Sr at 2.77–3.01 Å
O ×1 at 0.6939 0.6964 0.0054; neighbours 2 Ta at 2.02 Å, 2 La at 2.55–3.20 Å, 2 Sr at 2.62–3.24 Å
O ×1 at 0.7037 0.7016 0.4808; neighbours 2 Ta at 2.01–2.03 Å, 2 Sr at 2.49–3.33 Å, 2 La at 2.77–3.00 Å
O ×1 at 0.2986 0.3009 0.9732; neighbours 2 Ta at 2.03 Å, 2 La at 2.46–3.37 Å, 2 Sr at 2.84–2.96 Å
O ×1 at 0.3067 0.3041 0.5129; neighbours 2 Ta at 2.01–2.03 Å, 2 La at 2.61–3.26 Å, 2 Sr at 2.63–3.12 Å
O ×1 at 0.2013 0.7935 0.9833; neighbours 2 Ta at 2.09–2.13 Å, 2 Sr at 2.51–3.27 Å, 2 La at 2.75–2.95 Å
Volume 130.7 Å³ per formula unit, formation energy -2264 kJ/mol